# Crystal structure (computed, from a machine-learned potential, ±3 kJ/mol per atom)

### Na9Ca2Ta4Si6P3O36
Space group P1 (No. 1), 360 atoms in the conventional cell
Cell: a = 9.006 Å, b = 22.148 Å, c = 23.680 Å, α = 89.95 °, β = 79.27 °, γ = 89.75 °
Na: neighbours 5 to 9 O at 2.20–3.05 Å
Ca: neighbours 6 to 7 O at 2.07–3.15 Å
Ta: neighbours 6 O at 1.85–2.15 Å
Si: neighbours 4 O at 1.55–1.69 Å
P: neighbours 4 O at 1.47–1.59 Å
O: neighbours 0 to 1 P at 1.47–1.59 Å, 0 to 1 Ca at 2.07–3.15 Å, 0 to 4 Na at 2.20–3.05 Å, 0 to 1 Si at 1.55–1.69 Å, 0 to 1 Ta at 1.85–2.15 Å
Volume 773.4 Å³ per formula unit, formation energy -16722 kJ/mol